Relaxed crystal structures (computed, ±1.2 kcal/mol per atom)

LiFe5O8
Space group F-43m (No. 216), 56 atoms in the conventional cell
Cell: a = 8.335 Å
Li ×4 at 0.0000 0.0000 0.0000; neighbours 4 O at 1.95 Å
Fe ×4 at 0.2500 0.7500 0.2500; neighbours 4 O at 1.90 Å
Fe ×16 at 0.6286 0.1286 0.8714; neighbours 6 O at 1.97–2.06 Å
O ×16 at 0.1182 0.1182 0.6182; neighbours 4 Fe at 1.90–2.06 Å
O ×16 at 0.3649 0.8649 0.6351; neighbours 1 Li at 1.95 Å, 3 Fe at 1.97 Å
Volume 144.8 Å³ per formula unit, formation energy -571 kcal/mol

Na9ZnNb5Si9O36
Space group P1 (No. 1), 360 atoms in the conventional cell
Cell: a = 8.942 Å, b = 21.947 Å, c = 23.606 Å, α = 90.11 °, β = 100.89 °, γ = 90.03 °
Na: neighbours 6 to 9 O at 2.26–3.05 Å
Nb: neighbours 6 O at 1.86–2.10 Å
Zn: neighbours 6 O at 1.98–2.34 Å
Si: neighbours 4 O at 1.57–1.68 Å
O: neighbours 1 Si at 1.57–1.68 Å, 0 to 1 Nb at 1.86–2.10 Å, 0 to 3 Na at 2.26–3.05 Å, 0 to 1 Zn at 1.98–2.34 Å
Volume 758.2 Å³ per formula unit, formation energy -3882 kcal/mol

CaU2Se5
Space group Pnma (No. 62), 32 atoms in the conventional cell
Cell: a = 12.482 Å, b = 8.158 Å, c = 7.622 Å
Ca ×4 at 0.9955 0.2500 0.5699; neighbours 7 Se at 2.80–3.07 Å
U ×8 at 0.8190 0.9990 0.0110; neighbours 8 Se at 2.81–3.09 Å
Se ×8 at 0.1127 0.4624 0.3379; neighbours 2 Ca at 2.80–2.88 Å, 2 U at 2.81–2.84 Å
Se ×4 at 0.8191 0.2500 0.3149; neighbours 1 Ca at 2.94 Å, 4 U at 3.06–3.09 Å
Se ×4 at 0.0009 0.2500 0.9733; neighbours 4 U at 3.03–3.07 Å, 1 Ca at 3.07 Å
Se ×4 at 0.2126 0.2500 0.7055; neighbours 1 Ca at 2.90 Å, 4 U at 2.95–2.99 Å
Volume 194.0 Å³ per formula unit, formation energy -299 kcal/mol

Ni8B3Ge2
Space group Pmmn (No. 59), 26 atoms in the conventional cell, origin choice 2
Cell: a = 2.929 Å, b = 14.598 Å, c = 6.040 Å
Ni ×2 at 0.7500 0.7500 0.0740; neighbours 1 B at 2.31 Å, 4 Ge at 2.43 Å, 8 Ni at 2.51–2.93 Å
Ni ×4 at 0.2500 0.3948 0.3649; neighbours 4 B at 2.09–2.37 Å, 9 Ni at 2.46–2.93 Å, 2 Ge at 2.48 Å
Ni ×2 at 0.7500 0.2500 0.2973; neighbours 2 B at 2.08 Å, 2 Ge at 2.40 Å, 10 Ni at 2.53–2.93 Å
Ni ×4 at 0.7500 0.9761 0.1973; neighbours 3 B at 2.17–2.22 Å, 3 Ge at 2.38–2.52 Å, 9 Ni at 2.59–2.93 Å
Ni ×4 at 0.2500 0.8367 0.3398; neighbours 3 B at 2.05 Å, 1 Ge at 2.35 Å, 10 Ni at 2.46–2.93 Å
Ge ×4 at 0.7500 0.3744 0.0381; neighbours 9 Ni at 2.35–2.52 Å
B ×2 at 0.7500 0.7500 0.4571; neighbours 9 Ni at 2.06–2.37 Å
B ×4 at 0.7500 0.0322 0.5386; neighbours 2 B at 1.80 Å, 7 Ni at 2.05–2.22 Å
Volume 129.1 Å³ per formula unit, formation energy -100 kcal/mol

Relaxed crystal structure (±0.05 eV/atom)

LaCu9In2
Space group P4/mbm (No. 127), 24 atoms in the conventional cell
Cell: a = 8.476 Å, c = 4.979 Å
La ×2 at 0.0000 0.0000 0.0000; neighbours 16 Cu at 3.10–3.36 Å, 4 In at 3.36 Å, 2 La at 4.98 Å
In ×4 at 0.1226 0.6226 0.0000; neighbours 12 Cu at 2.71–2.91 Å, 1 In at 2.94 Å, 2 La at 3.36 Å
Cu ×2 at 0.5000 0.0000 0.5000; neighbours 8 Cu at 2.46–2.53 Å, 4 In at 2.89 Å
Cu ×8 at 0.2085 0.0664 0.5000; neighbours 8 Cu at 2.53–2.70 Å, 2 In at 2.91 Å, 2 La at 3.10 Å
Cu ×8 at 0.6758 0.1758 0.2470; neighbours 7 Cu at 2.46–2.60 Å, 3 In at 2.71–2.85 Å, 2 La at 3.36 Å
Volume 178.8 Å³ per formula unit, formation energy -0.191 eV/atom